Relaxed crystal structures (computed, from a machine-learned potential, ±0.03 eV per atom)

### LiFeBO3
Space group Cc (No. 9), 48 atoms in the conventional cell
Cell: a = 5.143 Å, b = 8.906 Å, c = 10.033 Å, β = 91.33 °
Li ×4; neighbours 4 O at 1.87–2.01 Å
Li ×4; neighbours 4 O at 1.90–2.03 Å
Fe ×4; neighbours 5 O at 1.98–2.21 Å
Fe ×4; neighbours 5 O at 1.96–2.23 Å
B ×4; neighbours 3 O at 1.38 Å
B ×4; neighbours 3 O at 1.38 Å
O ×4; neighbours 1 B at 1.38 Å, 1 Li at 1.94 Å, 2 Fe at 2.03–2.21 Å
O ×4; neighbours 1 B at 1.38 Å, 1 Li at 1.95 Å, 2 Fe at 2.07–2.16 Å
O ×4; neighbours 1 B at 1.38 Å, 1 Li at 1.93 Å, 2 Fe at 2.01–2.23 Å
O ×4; neighbours 1 B at 1.38 Å, 1 Li at 1.90 Å, 2 Fe at 2.06–2.19 Å
O ×4; neighbours 1 B at 1.38 Å, 2 Li at 1.92–2.01 Å, 1 Fe at 1.96 Å
O ×4; neighbours 1 B at 1.38 Å, 2 Li at 1.87–2.03 Å, 1 Fe at 1.98 Å
Volume 57.4 Å³ per formula unit, formation energy −13.49 eV per formula unit

### Li3Fe8B8O24
Space group P1 (No. 1), 43 atoms in the conventional cell
Cell: a = 5.180 Å, b = 8.993 Å, c = 9.799 Å, α = 89.35 °, β = 89.96 °, γ = 89.49 °
Li ×1; neighbours 4 O at 1.89–2.07 Å
Li ×1; neighbours 4 O at 1.90–2.11 Å
Li ×1; neighbours 5 O at 1.91–2.23 Å
Fe ×1; neighbours 5 O at 1.88–2.04 Å
Fe ×1; neighbours 5 O at 1.96–2.14 Å
Fe ×1; neighbours 5 O at 1.95–2.12 Å
Fe ×1; neighbours 5 O at 1.86–2.11 Å
Fe ×1; neighbours 5 O at 1.92–2.16 Å
Fe ×1; neighbours 5 O at 1.83–2.07 Å
Fe ×1; neighbours 5 O at 1.87–2.14 Å
Fe ×1; neighbours 5 O at 1.85–2.11 Å
B ×1; neighbours 3 O at 1.34–1.40 Å
B ×1; neighbours 3 O at 1.34–1.40 Å
B ×1; neighbours 3 O at 1.35–1.39 Å
B ×1; neighbours 3 O at 1.35–1.39 Å
B ×1; neighbours 3 O at 1.36–1.38 Å
B ×1; neighbours 3 O at 1.35–1.41 Å
B ×1; neighbours 3 O at 1.36–1.38 Å
B ×1; neighbours 3 O at 1.36–1.40 Å
O ×1; neighbours 1 B at 1.38 Å, 2 Fe at 1.92–2.09 Å
O ×1; neighbours 1 B at 1.36 Å, 1 Li at 1.90 Å, 1 Fe at 1.95 Å
O ×1; neighbours 1 B at 1.38 Å, 2 Fe at 2.01–2.02 Å
O ×1; neighbours 1 B at 1.38 Å, 2 Fe at 1.95–2.04 Å
O ×1; neighbours 1 B at 1.35 Å, 1 Fe at 1.87 Å, 1 Li at 2.02 Å
O ×1; neighbours 1 B at 1.39 Å, 2 Fe at 1.94–2.14 Å, 1 Li at 2.11 Å
O ×1; neighbours 1 B at 1.34 Å, 1 Fe at 1.92 Å, 1 Li at 1.98 Å
O ×1; neighbours 1 B at 1.40 Å, 2 Fe at 1.94–2.12 Å, 1 Li at 2.07 Å
O ×1; neighbours 1 B at 1.40 Å, 2 Fe at 1.97–2.11 Å, 1 Li at 2.09 Å
O ×1; neighbours 1 B at 1.38 Å, 2 Fe at 1.99–2.03 Å
O ×1; neighbours 1 B at 1.35 Å, 1 Li at 1.89 Å, 1 Fe at 1.96 Å
O ×1; neighbours 1 B at 1.38 Å, 2 Fe at 1.93–2.08 Å
O ×1; neighbours 1 B at 1.39 Å, 2 Fe at 1.95–2.07 Å
O ×1; neighbours 1 B at 1.35 Å, 1 Fe at 1.85 Å, 1 Li at 2.23 Å
O ×1; neighbours 1 B at 1.40 Å, 2 Fe at 1.96–2.16 Å, 1 Li at 1.98 Å
O ×1; neighbours 1 B at 1.38 Å, 2 Fe at 1.90–2.09 Å
O ×1; neighbours 1 B at 1.36 Å, 1 Fe at 1.86 Å, 1 Li at 2.23 Å
O ×1; neighbours 1 B at 1.38 Å, 2 Fe at 2.00–2.05 Å
O ×1; neighbours 1 B at 1.38 Å, 2 Fe at 1.99–2.06 Å
O ×1; neighbours 1 B at 1.36 Å, 1 Fe at 1.88 Å, 1 Li at 1.91 Å
O ×1; neighbours 1 B at 1.38 Å, 2 Fe at 1.97–2.02 Å
O ×1; neighbours 1 B at 1.41 Å, 1 Li at 1.97 Å, 2 Fe at 2.01–2.14 Å
O ×1; neighbours 1 B at 1.34 Å, 1 Fe at 1.83 Å
O ×1; neighbours 1 B at 1.39 Å, 1 Li at 1.94 Å, 2 Fe at 2.09–2.11 Å
Volume 456.4 Å³ per formula unit, formation energy −93.09 eV per formula unit